Polymorphs of Sr4N3 (computed, from a machine-learned potential, ±5 kJ/mol)

A) C2/m, 148.4 Å³ per formula unit, relative energy 37.1 kJ/mol
   Sr: 6 N at 2.54–3.04 Å
   Sr: 3 N at 2.45–2.46 Å
   N: 6 Sr at 2.45–3.04 Å
   N: 6 Sr at 2.54–2.80 Å
B) C2/m, 153.4 Å³ per formula unit, relative energy 0.0 kJ/mol
   Sr: 4 N at 2.54–2.67 Å
   Sr: 5 N at 2.58–2.76 Å
   N: 6 Sr at 2.54–2.76 Å
   N: 6 Sr at 2.67–2.71 Å